# Relaxed crystal structures (calculated, ±0.05 eV per atom)

YMn6Al6
Space group Immm (No. 71), 26 atoms in the conventional cell
Cell: a = 5.073 Å, b = 8.714 Å, c = 8.779 Å
Y ×2 at 0.5000 0.0000 0.5000; neighbours 8 Al at 2.96–3.08 Å, 12 Mn at 3.27–3.34 Å
Mn ×8 at 0.2500 0.7500 0.7500; neighbours 4 Mn at 2.54 Å, 6 Al at 2.56–2.66 Å, 2 Y at 3.34 Å
Mn ×4 at 0.0000 0.2359 0.5000; neighbours 4 Mn at 2.54 Å, 6 Al at 2.66–2.70 Å, 2 Y at 3.27 Å
Al ×4 at 0.0000 0.5000 0.6529; neighbours 6 Mn at 2.66 Å, 3 Al at 2.69–2.85 Å, 1 Y at 3.05 Å
Al ×4 at 0.5000 0.6603 0.5000; neighbours 6 Mn at 2.65–2.69 Å, 3 Al at 2.79–2.99 Å, 1 Y at 2.96 Å
Al ×4 at 0.5000 0.5000 0.1989; neighbours 6 Mn at 2.56–2.70 Å, 4 Al at 2.85–2.99 Å, 2 Y at 3.08 Å
Volume 194.1 Å³ per formula unit, formation energy -3.43 eV per formula unit

YMnAl
Space group Imma (No. 74), 12 atoms in the conventional cell
Cell: a = 5.536 Å, b = 5.596 Å, c = 7.748 Å
Y ×4 at 0.5000 0.2500 0.8764; neighbours 6 Mn at 3.21–3.27 Å, 6 Al at 3.23 Å, 4 Y at 3.39 Å
Mn ×4 at 0.7500 0.7500 0.7500; neighbours 4 Al at 2.76 Å, 2 Mn at 2.77 Å, 6 Y at 3.21–3.27 Å
Al ×4 at 0.5000 0.5000 0.5000; neighbours 4 Mn at 2.76 Å, 2 Al at 2.80 Å, 6 Y at 3.23 Å
Volume 60.0 Å³ per formula unit, formation energy -1.02 eV per formula unit